# Relaxed crystal structures (computed, ±0.05 eV/atom)

### MnRu2Ga
Space group Fm-3m (No. 225), 16 atoms in the conventional cell
Cell: a = 5.958 Å
Mn ×4 at 0.0000 0.0000 0.5000; neighbours 8 Ru at 2.58 Å, 6 Ga at 2.98 Å
Ga ×4 at 0.0000 0.5000 0.5000; neighbours 8 Ru at 2.58 Å, 6 Mn at 2.98 Å
Ru ×8 at 0.2500 0.7500 0.2500; neighbours 4 Mn at 2.58 Å, 4 Ga at 2.58 Å, 6 Ru at 2.98 Å
Volume 52.9 Å³ per formula unit, formation energy -0.298 eV/atom
Same arrangement of atoms: Zr2RhCu, LiTbTl2, MgHoAg2, NbCrTc2

### MnGa2S4
Space group R3m (No. 160), 21 atoms in the conventional cell
Cell: a = 3.659 Å, c = 36.186 Å
Mn ×3 at 0.3333 0.6667 0.8981; neighbours 4 S at 2.32–2.50 Å
Ga ×3 at 0.0000 0.0000 0.9999; neighbours 6 S at 2.42–2.54 Å
Ga ×3 at 0.0000 0.0000 0.7677; neighbours 4 S at 2.26–2.31 Å
S ×3 at 0.0000 0.0000 0.8718; neighbours 3 Mn at 2.32 Å
S ×3 at 0.3333 0.6667 0.7934; neighbours 3 Ga at 2.31 Å
S ×3 at 0.3333 0.6667 0.9673; neighbours 3 Ga at 2.42 Å, 1 Mn at 2.50 Å
S ×3 at 0.0000 0.0000 0.7054; neighbours 4 Ga at 2.26–2.54 Å
Volume 139.9 Å³ per formula unit, formation energy -0.810 eV/atom
Same arrangement of atoms: ZnGa2S4, MnAl2S4, Al2FeS4, ZnAl2S4


# Relaxed crystal structures (±0.7 kcal/mol per atom)

### Mn2Ga2S5
Space group P-3m1 (No. 164), 9 atoms in the conventional cell
Cell: a = 3.687 Å, c = 15.193 Å
Mn ×2 at 0.3333 0.6667 0.9011; neighbours 6 S at 2.53–2.61 Å
Ga ×2 at 0.3333 0.6667 0.3322; neighbours 4 S at 2.18–2.35 Å
S ×1 at 0.0000 0.0000 0.0000; neighbours 6 Mn at 2.61 Å
S ×2 at 0.3333 0.6667 0.1884; neighbours 1 Ga at 2.18 Å, 3 Mn at 2.53 Å
S ×2 at 0.3333 0.6667 0.6030; neighbours 3 Ga at 2.35 Å
Volume 178.9 Å³ per formula unit, formation energy -207 kcal/mol
Same arrangement of atoms: Mg2Ga2S5, Ga2Fe2S5

### MnGa2S4
Space group Pm (No. 6), 7 atoms in the conventional cell
Cell: a = 6.136 Å, b = 3.665 Å, c = 6.725 Å, β = 90.25 °
Mn ×1 at 0.3718 0.5000 0.6459; neighbours 4 S at 2.40–2.44 Å
Ga ×1 at 0.9000 0.0000 0.8575; neighbours 4 S at 2.19–2.38 Å
Ga ×1 at 0.3540 0.0000 0.1667; neighbours 4 S at 2.20–2.36 Å
S ×1 at 0.9773 0.5000 0.6618; neighbours 2 Ga at 2.31 Å, 1 Mn at 2.42 Å
S ×1 at 0.5153 0.5000 0.3137; neighbours 2 Ga at 2.30 Å, 1 Mn at 2.40 Å
S ×1 at 0.5119 0.0000 0.8479; neighbours 2 Ga at 2.36–2.38 Å, 2 Mn at 2.44 Å
S ×1 at 0.9947 0.0000 0.1724; neighbours 2 Ga at 2.19 Å
Volume 151.2 Å³ per formula unit, formation energy -148 kcal/mol

### MnGa2S4
Space group I-4 (No. 82), 14 atoms in the conventional cell
Cell: a = 5.432 Å, c = 10.217 Å
Mn ×2 at 0.0000 0.5000 0.7500; neighbours 4 S at 2.43 Å
Ga ×2 at 0.5000 0.0000 0.7500; neighbours 4 S at 2.28 Å
Ga ×2 at 0.0000 0.0000 0.5000; neighbours 4 S at 2.28 Å
S ×8 at 0.2646 0.7594 0.6167; neighbours 2 Ga at 2.28 Å, 1 Mn at 2.43 Å
Volume 150.7 Å³ per formula unit, formation energy -157 kcal/mol
Same arrangement of atoms: HgGa2S4, CdAl2Se4, HgAl2S4, CdGa2Te4

### MnGa2S4
Space group C2/c (No. 15), 84 atoms in the conventional cell
Cell: a = 12.701 Å, b = 22.544 Å, c = 6.381 Å, β = 108.67 °
Mn ×4 at 0.0000 0.7828 0.2500; neighbours 6 S at 2.56–2.64 Å
Mn ×4 at 0.5000 0.6298 0.2500; neighbours 6 S at 2.53–2.69 Å
Mn ×4 at 0.5000 0.5436 0.7500; neighbours 6 S at 2.52–2.60 Å
Ga ×8 at 0.2102 0.5403 0.8817; neighbours 4 S at 2.19–2.33 Å
Ga ×8 at 0.7065 0.8749 0.8806; neighbours 4 S at 2.22–2.35 Å
Ga ×8 at 0.6842 0.7994 0.3542; neighbours 4 S at 2.22–2.31 Å
S ×8 at 0.6245 0.8818 0.4990; neighbours 3 Ga at 2.31–2.33 Å
S ×8 at 0.1151 0.6986 0.4874; neighbours 2 Ga at 2.22–2.25 Å, 1 Mn at 2.57 Å
S ×8 at 0.1084 0.9559 0.9808; neighbours 1 Ga at 2.19 Å, 3 Mn at 2.52–2.58 Å
S ×8 at 0.1323 0.5407 0.4983; neighbours 3 Ga at 2.31–2.35 Å
S ×8 at 0.1097 0.8684 0.4817; neighbours 1 Ga at 2.22 Å, 3 Mn at 2.53–2.60 Å
S ×8 at 0.6278 0.7160 0.4951; neighbours 2 Ga at 2.30 Å, 2 Mn at 2.64–2.69 Å
Volume 144.2 Å³ per formula unit, formation energy -156 kcal/mol